Crystal structure (computed, ±0.7 kcal/mol per atom)

CuYW2O8
Space group P2/c (No. 13), 24 atoms in the conventional cell
Cell: a = 5.000 Å, b = 5.776 Å, c = 10.829 Å, β = 112.60 °
Y ×2 at 0.0000 0.7052 0.7500
Cu ×2 at 0.5000 0.2720 0.7500
W ×4 at 0.7644 0.1809 0.5165
O ×4 at 0.2683 0.3742 0.8618
O ×4 at 0.8612 0.9263 0.3839
O ×4 at 0.7938 0.6236 0.8952
O ×4 at 0.3584 0.8853 0.9081
Volume 144.4 Å³ per formula unit, formation energy −676 kcal/mol